Median bond lengths in relaxed crystals (calculated)

Fe–S: neighbours 6; average length, median 2.47 Å; average length, middle 80% 2.30–2.55 Å; crystals 169; example Pr4FeS7. Ru–S: neighbours 6; average length, median 2.35 Å; average length, middle 80% 2.34–2.42 Å; crystals 7; example RuS2. Os–S: neighbours 6; average length, median 2.38 Å; average length, middle 80% 2.30–2.42 Å; crystals 5; example Mg2OsS6.


Crystal structures of Li2Fe3S4 (±6 kJ/mol)

a) C2/c, 147.5 Å³ per formula unit, energy above the lowest 0.0 kJ/mol; a = 9.816 Å, b = 10.012 Å, c = 6.002 Å, β = 90.1 °
   Li (0.629, 0.105, 0.401): 5 S at 2.43–2.85 Å
   Fe (0.133, 0.880, 0.086): 5 S at 2.40–2.58 Å, 1 Fe at 2.65 Å
   Fe (0.500, 0.732, 0.250): 4 S at 2.33 Å, 2 Fe at 2.65 Å
   S (0.623, 0.137, 1.000): 3 Fe at 2.33–2.49 Å, 3 Li at 2.43–2.57 Å
   S (0.126, 0.116, 0.986): 4 Fe at 2.33–2.58 Å, 2 Li at 2.50–2.85 Å

b) C2/c, 163.4 Å³ per formula unit, energy above the lowest 1.1 kJ/mol; a = 17.511 Å, b = 6.318 Å, c = 6.246 Å, β = 109.0 °
   Li (0.420, 0.407, 0.053): 4 S at 2.36–2.62 Å
   Fe (0.310, 0.121, 0.425): 4 S at 2.34–2.42 Å
   Fe (0.000, 0.476, 0.250): 4 S at 2.37–2.42 Å
   S (0.441, 0.241, 0.429): 3 Fe at 2.37–2.42 Å, 3 Li at 2.43–2.62 Å
   S (0.312, 0.777, 0.289): 3 Fe at 2.34 Å, 1 Li at 2.36 Å


Crystal structures of FeSO7 (±7 meV/atom)

a) P2_1, 122.6 Å³ per formula unit, relative energy 0 meV/atom; a = 4.367 Å, b = 5.844 Å, c = 9.618 Å, β = 92.1 °
   Fe: 6 O at 1.73–2.10 Å
   S: 4 O at 1.41–1.52 Å
   O: 0 to 1 S at 1.41–1.52 Å, 0 to 2 Fe at 1.73–2.10 Å, 0 to 1 O at 1.20 Å

b) P2_1, 127.7 Å³ per formula unit, relative energy 28 meV/atom; a = 4.729 Å, b = 6.034 Å, c = 9.144 Å, β = 101.8 °
   Fe: 5 O at 1.75–1.96 Å
   S: 4 O at 1.41–1.52 Å
   O: 0 to 1 S at 1.41–1.52 Å, 0 to 2 Fe at 1.75–1.96 Å, 0 to 1 O at 1.20 Å

c) P1, 123.9 Å³ per formula unit, relative energy 122 meV/atom; a = 5.694 Å, b = 7.298 Å, c = 24.003 Å, α = 85.6 °, β = 85.3 °, γ = 89.8 °
   Fe: 4 to 5 O at 1.57–2.19 Å
   S: 4 O at 1.40–1.60 Å
   O: 0 to 1 S at 1.40–1.60 Å, 0 to 2 Fe at 1.57–2.19 Å, 0 to 1 O at 1.20–1.44 Å